# Relaxed crystal structures (calculated, machine-learned potential, ±0.05 eV per atom)

Co3P2O9
Space group P2_1/c (No. 14), 56 atoms in the conventional cell
Cell: a = 9.359 Å, b = 7.864 Å, c = 9.108 Å, β = 114.60 °
Co ×4 at 0.2585 0.4059 0.5283; neighbours 6 O at 2.01–2.22 Å
Co ×4 at 0.3883 0.4026 0.8984; neighbours 6 O at 1.76–2.01 Å
Co ×4 at 0.9152 0.3149 0.9651; neighbours 5 O at 1.93–2.12 Å
P ×4 at 0.3815 0.0399 0.7264; neighbours 4 O at 1.49–1.57 Å
P ×4 at 0.0151 0.4881 0.7051; neighbours 4 O at 1.52–1.54 Å
O ×4 at 0.3690 0.1501 0.8602; neighbours 1 P at 1.54 Å, 2 Co at 2.01–2.22 Å
O ×4 at 0.7119 0.3798 0.8038; neighbours 1 P at 1.49 Å, 1 Co at 1.93 Å
O ×4 at 0.4434 0.4867 0.7257; neighbours 1 P at 1.57 Å, 2 Co at 1.96–2.01 Å
O ×4 at 0.3300 0.1558 0.5720; neighbours 1 P at 1.57 Å, 2 Co at 1.93–2.06 Å
O ×4 at 0.0302 0.1628 0.8794; neighbours 1 P at 1.54 Å, 2 Co at 1.97–2.07 Å
O ×4 at 0.1754 0.4239 0.7185; neighbours 1 P at 1.54 Å, 2 Co at 1.99–2.18 Å
O ×4 at 0.0154 0.5042 0.8710; neighbours 1 P at 1.52 Å, 2 Co at 1.97–2.12 Å
O ×4 at 0.8781 0.3762 0.5916; neighbours 1 P at 1.54 Å, 2 Co at 2.01–2.14 Å
O ×4 at 0.5869 0.1155 0.5331; neighbours 2 Co at 1.76 Å
Volume 152.4 Å³ per formula unit, formation energy -26.08 eV per formula unit

Na3AlTaSi2PO12
Space group Cc (No. 9), 240 atoms in the conventional cell
Cell: a = 15.172 Å, b = 26.173 Å, c = 8.883 Å, β = 125.43 °
Na ×4 at 0.7621 0.7502 0.0048; neighbours 6 O at 2.30–2.58 Å
Na ×4 at 0.2361 0.5863 0.0253; neighbours 6 O at 2.27–2.84 Å
Na ×4 at 0.2348 0.9210 0.0305; neighbours 5 O at 2.28–2.68 Å
Na ×4 at 0.9907 0.5396 0.7389; neighbours 8 O at 2.27–2.89 Å
Na ×4 at 0.9909 0.8754 0.7417; neighbours 8 O at 2.27–2.91 Å
Na ×4 at 0.5004 0.7061 0.7588; neighbours 8 O at 2.36–2.70 Å
Na ×4 at 0.8320 0.6443 0.2967; neighbours 7 O at 2.29–3.04 Å
Na ×4 at 0.8366 0.9789 0.3068; neighbours 8 O at 2.28–3.02 Å
Na ×4 at 0.6851 0.8081 0.2478; neighbours 8 O at 2.34–3.02 Å
Ta ×4 at 0.6058 0.7478 0.5658; neighbours 6 O at 1.88–2.09 Å
Ta ×4 at 0.1027 0.5819 0.5606; neighbours 6 O at 1.86–2.13 Å
Ta ×4 at 0.1039 0.9169 0.5566; neighbours 6 O at 1.87–2.09 Å
Al ×4 at 0.3961 0.7473 0.9450; neighbours 6 O at 1.81–2.27 Å
Al ×4 at 0.8978 0.5801 0.9423; neighbours 6 O at 1.81–2.20 Å
Al ×4 at 0.8974 0.9081 0.9479; neighbours 5 O at 1.76–1.91 Å
Si ×4 at 0.8549 0.8001 0.7486; neighbours 4 O at 1.60–1.64 Å
Si ×4 at 0.3579 0.6344 0.7556; neighbours 4 O at 1.58–1.64 Å
Si ×4 at 0.3591 0.9677 0.7458; neighbours 4 O at 1.58–1.67 Å
Si ×4 at 0.1433 0.7973 0.7385; neighbours 4 O at 1.60–1.64 Å
Si ×4 at 0.6454 0.6288 0.7368; neighbours 4 O at 1.57–1.67 Å
Si ×4 at 0.6458 0.9604 0.7368; neighbours 4 O at 1.58–1.68 Å
P ×4 at 0.4990 0.8220 0.7418; neighbours 4 O at 1.49–1.57 Å
P ×4 at 0.9910 0.6551 0.7392; neighbours 4 O at 1.50–1.58 Å
P ×4 at 0.9953 0.9913 0.7197; neighbours 4 O at 1.51–1.55 Å
O ×4 at 0.6505 0.6922 0.7409; neighbours 1 Si at 1.66 Å, 1 Ta at 1.94 Å, 2 Na at 2.40–2.46 Å
O ×4 at 0.1484 0.5245 0.7337; neighbours 1 Si at 1.68 Å, 1 Ta at 1.96 Å, 3 Na at 2.45–2.66 Å
O ×4 at 0.1499 0.8599 0.7357; neighbours 1 Si at 1.64 Å, 1 Ta at 1.99 Å, 3 Na at 2.48–2.68 Å
O ×4 at 0.3499 0.6950 0.7689; neighbours 1 Si at 1.60 Å, 1 Al at 1.88 Å, 3 Na at 2.36–2.40 Å
O ×4 at 0.8544 0.5272 0.7714; neighbours 1 Si at 1.58 Å, 1 Al at 1.87 Å, 2 Na at 2.27 Å
O ×4 at 0.8512 0.8612 0.7640; neighbours 1 Si at 1.61 Å, 1 Al at 1.83 Å, 2 Na at 2.27 Å
O ×4 at 0.9360 0.6886 0.5679; neighbours 1 P at 1.52 Å, 1 Al at 1.90 Å, 1 Na at 2.29 Å
O ×4 at 0.4530 0.5276 0.5604; neighbours 1 P at 1.51 Å, 1 Al at 1.89 Å, 1 Na at 2.28 Å
O ×4 at 0.4465 0.8590 0.5851; neighbours 1 P at 1.49 Å, 1 Al at 1.90 Å
O ×4 at 0.0580 0.6887 0.9124; neighbours 1 P at 1.54 Å, 1 Ta at 2.00 Å, 1 Na at 3.02 Å
O ×4 at 0.5516 0.5219 0.9024; neighbours 1 P at 1.55 Å, 1 Ta at 1.95 Å, 1 Na at 2.85 Å
O ×4 at 0.5670 0.8514 0.9303; neighbours 1 P at 1.57 Å, 1 Ta at 1.99 Å, 2 Na at 2.57–3.04 Å
O ×4 at 0.7494 0.7751 0.7245; neighbours 1 Si at 1.62 Å, 1 Ta at 1.92 Å, 1 Na at 2.47 Å
O ×4 at 0.2514 0.6078 0.7282; neighbours 1 Si at 1.64 Å, 1 Ta at 1.97 Å, 3 Na at 2.47–2.84 Å
O ×4 at 0.2517 0.9384 0.7032; neighbours 1 Si at 1.64 Å, 1 Ta at 1.91 Å, 1 Na at 2.39 Å
O ×4 at 0.2524 0.7745 0.7764; neighbours 1 Si at 1.60 Å, 1 Al at 1.93 Å, 3 Na at 2.34–2.58 Å
O ×4 at 0.7564 0.6050 0.7966; neighbours 1 Si at 1.57 Å, 1 Al at 1.87 Å, 1 Na at 2.29 Å
O ×4 at 0.7616 0.9423 0.7946; neighbours 1 Si at 1.59 Å, 1 Al at 1.91 Å, 2 Na at 2.32 Å
O ×4 at 0.8622 0.7884 0.5792; neighbours 1 Si at 1.60 Å, 1 Al at 1.81 Å, 2 Na at 2.64–2.80 Å
O ×4 at 0.3754 0.6224 0.6002; neighbours 1 Si at 1.58 Å, 1 Al at 1.76 Å, 1 Na at 2.70 Å
O ×4 at 0.3863 0.9575 0.6015; neighbours 1 Si at 1.58 Å, 1 Al at 1.81 Å, 1 Na at 2.53 Å
O ×4 at 0.1313 0.7867 0.9083; neighbours 1 Si at 1.64 Å, 1 Ta at 1.88 Å, 1 Na at 2.91 Å
O ×4 at 0.6204 0.6207 0.8958; neighbours 1 Si at 1.67 Å, 1 Ta at 1.87 Å, 1 Na at 2.69 Å
O ×4 at 0.6296 0.9513 0.9053; neighbours 1 Si at 1.67 Å, 1 Ta at 1.86 Å, 1 Na at 2.89 Å
O ×4 at 0.9574 0.7756 0.9414; neighbours 1 Si at 1.64 Å, 1 Ta at 1.94 Å, 1 Na at 2.54 Å
O ×4 at 0.4551 0.6068 0.9475; neighbours 1 Si at 1.64 Å, 1 Ta at 1.97 Å, 2 Na at 2.39–2.69 Å
O ×4 at 0.4537 0.9375 0.9398; neighbours 1 Si at 1.67 Å, 1 Ta at 1.92 Å, 2 Na at 2.45–2.62 Å
O ×4 at 0.0400 0.7724 0.5563; neighbours 1 Si at 1.60 Å, 1 Al at 1.87 Å, 2 Na at 2.41–2.80 Å
O ×4 at 0.5411 0.6101 0.5420; neighbours 1 Si at 1.60 Å, 1 Al at 1.89 Å, 1 Na at 2.34 Å
O ×4 at 0.5455 0.9391 0.5459; neighbours 1 Si at 1.58 Å, 1 Al at 1.93 Å, 1 Na at 2.41 Å
O ×4 at 0.5806 0.7860 0.7451; neighbours 1 P at 1.54 Å, 1 Ta at 2.09 Å, 2 Na at 2.46–2.53 Å
O ×4 at 0.0799 0.6224 0.7430; neighbours 1 P at 1.58 Å, 1 Ta at 2.13 Å, 3 Na at 2.40–2.54 Å
O ×4 at 0.0840 0.9560 0.7406; neighbours 1 P at 1.55 Å, 1 Ta at 2.09 Å, 2 Na at 2.42–2.54 Å
O ×4 at 0.4161 0.7896 0.7442; neighbours 1 P at 1.53 Å, 1 Al at 2.27 Å, 3 Na at 2.30–2.50 Å
O ×4 at 0.9131 0.6198 0.7397; neighbours 1 P at 1.50 Å, 1 Al at 2.20 Å, 2 Na at 2.41–2.47 Å
O ×4 at 0.9049 0.9594 0.6955; neighbours 1 P at 1.51 Å, 4 Na at 2.41–3.02 Å
Volume 239.5 Å³ per formula unit, formation energy -57.93 eV per formula unit

Na10Al7TaP12O48
Space group P1 (No. 1), 234 atoms in the conventional cell
Cell: a = 8.472 Å, b = 14.668 Å, c = 21.165 Å, α = 89.96 °, β = 89.98 °, γ = 90.00 °
Na: neighbours 6 to 8 O at 2.27–2.90 Å
Ta: neighbours 6 O at 1.91–1.98 Å
Al: neighbours 6 O at 1.81–2.00 Å
P: neighbours 4 O at 1.50–1.58 Å
O: neighbours 1 P at 1.50–1.58 Å, 0 to 1 Ta at 1.91–1.98 Å, 0 to 1 Al at 1.81–2.00 Å, 0 to 3 Na at 2.27–2.90 Å
Volume 876.7 Å³ per formula unit, formation energy -221.14 eV per formula unit

ZnSiN2
Space group Pna2_1 (No. 33), 16 atoms in the conventional cell
Cell: a = 5.234 Å, b = 6.262 Å, c = 5.009 Å
Zn ×4 at 0.4161 0.8759 0.9958; neighbours 4 N at 2.03–2.06 Å
Si ×4 at 0.0725 0.8748 0.4939; neighbours 4 N at 1.73–1.75 Å
N ×4 at 0.0548 0.9015 0.1477; neighbours 2 Si at 1.73 Å, 2 Zn at 2.03 Å
N ×4 at 0.1081 0.3476 0.0886; neighbours 2 Si at 1.75 Å, 2 Zn at 2.05 Å
Volume 41.0 Å³ per formula unit, formation energy -3.88 eV per formula unit

MgLaCrMoO6
Space group Cm (No. 8), 20 atoms in the conventional cell
Cell: a = 9.217 Å, b = 5.592 Å, c = 5.334 Å, β = 124.81 °
La ×2 at 0.2378 0.0000 0.2304; neighbours 12 O at 2.28–3.05 Å
Mg ×2 at 0.7404 0.0000 0.7948; neighbours 5 O at 2.14–2.16 Å
Cr ×2 at 0.4913 0.0000 0.0006; neighbours 6 O at 1.96–2.04 Å
Mo ×2 at 0.4887 0.5000 0.5006; neighbours 6 O at 1.97–2.03 Å
O ×2 at 0.2410 0.0000 0.6612; neighbours 1 Cr at 1.96 Å, 1 Mo at 1.97 Å, 2 La at 2.28–3.05 Å
O ×4 at 0.5526 0.2264 0.7930; neighbours 1 Cr at 1.97 Å, 1 Mo at 2.02 Å, 1 Mg at 2.14 Å, 2 La at 2.48–3.01 Å
O ×4 at 0.4272 0.7343 0.1623; neighbours 1 Cr at 1.97 Å, 1 Mo at 2.03 Å, 1 Mg at 2.16 Å, 2 La at 2.47–2.98 Å
O ×2 at 0.7401 0.0000 0.3923; neighbours 1 Mo at 2.02 Å, 1 Cr at 2.04 Å, 1 Mg at 2.15 Å, 2 La at 2.92 Å
Volume 112.9 Å³ per formula unit, formation energy -26.53 eV per formula unit

K4PtH4C6N2S2O12
Space group P-1 (No. 2), 31 atoms in the conventional cell
Cell: a = 6.588 Å, b = 6.910 Å, c = 10.637 Å, α = 80.82 °, β = 88.21 °, γ = 75.62 °
K ×2 at 0.4117 0.7328 0.5549; neighbours 6 O at 2.66–2.96 Å, 2 N at 2.89–3.56 Å
K ×2 at 0.4350 0.0907 0.8144; neighbours 6 O at 2.70–2.78 Å, 1 N at 3.44 Å
H ×2 at 0.1396 0.4981 0.6128; neighbours 1 O at 0.97 Å
H ×2 at 0.1695 0.3064 0.5554; neighbours 1 O at 0.98 Å
Pt ×1 at 0.0000 0.0000 0.0000; neighbours 2 O at 2.02 Å
C ×2 at 0.7487 0.3876 0.8294; neighbours 1 N at 1.16 Å, 1 S at 1.76 Å
C ×2 at 0.9848 0.8994 0.7501; neighbours 2 O at 1.23–1.29 Å, 1 C at 1.55 Å
C ×2 at 0.8677 0.8646 0.6348; neighbours 2 O at 1.25 Å, 1 C at 1.55 Å
S ×2 at 0.7502 0.3034 0.9944; neighbours 1 O at 1.52 Å, 1 C at 1.76 Å
N ×2 at 0.7208 0.4430 0.7207; neighbours 1 C at 1.16 Å, 3 K at 2.89–3.56 Å
O ×2 at 0.8665 0.9501 0.8440; neighbours 1 C at 1.29 Å, 1 Pt at 2.02 Å, 1 K at 2.78 Å
O ×2 at 0.1759 0.8774 0.7463; neighbours 1 C at 1.23 Å, 2 K at 2.69 Å
O ×2 at 0.6758 0.9434 0.6247; neighbours 1 C at 1.25 Å, 3 K at 2.66–2.72 Å
O ×2 at 0.9801 0.7616 0.5600; neighbours 1 C at 1.25 Å, 1 K at 2.80 Å
O ×2 at 0.2418 0.3706 0.6098; neighbours 2 H at 0.97 Å, 3 K at 2.78–2.96 Å
O ×2 at 0.5380 0.2545 0.0138; neighbours 1 S at 1.52 Å, 2 K at 2.73 Å
Volume 463.0 Å³ per formula unit, formation energy -33.48 eV per formula unit